## Crystal structures (calculated, ±1.2 kcal/mol per atom)

CoO2
Space group P6_3mc (No. 186), 24 atoms in the conventional cell
Cell: a = 5.544 Å, c = 8.357 Å
Co ×6 at 0.8324 0.6649 0.7089
Co ×2 at 0.6667 0.3333 0.9885
O ×6 at 0.8327 0.6655 0.1026
O ×6 at 0.5206 0.4794 0.8414
O ×2 at 0.6667 0.3333 0.5948
O ×2 at 0.0000 0.0000 0.8229
Volume 27.8 Å³ per formula unit, formation energy −65 kcal/mol
Same arrangement of atoms: TiO2

BaTb2SmO6
Space group P2_1 (No. 4), 20 atoms in the conventional cell
Cell: a = 5.840 Å, b = 6.008 Å, c = 8.567 Å, β = 90.05 °
Ba ×2 at 0.7538 0.0203 0.9998
Tb ×2 at 0.7540 0.4894 0.2580
Tb ×2 at 0.2418 0.9919 0.2613
Sm ×2 at 0.2574 0.4346 0.5002
O ×2 at 0.1203 0.0529 0.4985
O ×2 at 0.6993 0.4775 0.9927
O ×2 at 0.9211 0.8265 0.2382
O ×2 at 0.4429 0.6992 0.3294
O ×2 at 0.5451 0.1896 0.3308
O ×2 at 0.0863 0.3181 0.2359
Volume 150.3 Å³ per formula unit, formation energy −813 kcal/mol

MgZn2Sb4O12
Space group P2 (No. 3), 19 atoms in the conventional cell
Cell: a = 4.703 Å, b = 10.307 Å, c = 4.749 Å, β = 92.89 °
Mg ×1 at 0.0000 0.5749 0.5000
Zn ×1 at 0.0000 0.0184 0.0000
Zn ×1 at 0.5000 0.4288 0.5000
Sb ×1 at 0.5000 0.1535 0.5000
Sb ×1 at 0.0000 0.7237 0.0000
Sb ×1 at 0.5000 0.8544 0.5000
Sb ×1 at 0.0000 0.3162 0.0000
O ×2 at 0.6936 0.2953 0.2819
O ×2 at 0.7259 0.7128 0.3472
O ×2 at 0.7748 0.8633 0.8281
O ×2 at 0.1935 0.1692 0.2038
O ×2 at 0.3059 0.0061 0.6740
O ×2 at 0.8230 0.4575 0.7674
Volume 229.9 Å³ per formula unit, formation energy −737 kcal/mol

Li3CoMnFeP3O12
Space group Pm (No. 6), 84 atoms in the conventional cell
Cell: a = 10.257 Å, b = 5.971 Å, c = 14.035 Å, β = 90.08 °
Li: neighbours 6 O at 2.06–2.20 Å
Mn: neighbours 6 O at 2.10–2.25 Å
Fe: neighbours 6 O at 2.05–2.22 Å
Co: neighbours 6 O at 2.06–2.20 Å
P: neighbours 4 O at 1.52–1.56 Å
O: neighbours 1 P at 1.52–1.56 Å, 1 to 2 Li at 2.06–2.20 Å, 0 to 2 Mn at 2.10–2.25 Å, 0 to 1 Fe at 2.05–2.22 Å, 0 to 2 Co at 2.06–2.20 Å
Volume 214.9 Å³ per formula unit, formation energy −1177 kcal/mol

HfNiSn
Space group F-43m (No. 216), 12 atoms in the conventional cell
Cell: a = 6.365 Å
Hf ×4 at 0.5000 0.5000 0.5000
Ni ×4 at 0.2500 0.7500 0.2500
Sn ×4 at 0.7500 0.7500 0.2500
Volume 64.5 Å³ per formula unit, formation energy 16 kcal/mol
Same arrangement of atoms: AuCdSb, MnCoSb, CuCdSb, VRhSb

Rb3Sr
Space group Pm-3m (No. 221), 4 atoms in the conventional cell
Cell: a = 6.796 Å
Rb ×3 at 0.0000 0.5000 0.5000
Sr ×1 at 0.0000 0.0000 0.0000
Volume 313.8 Å³ per formula unit, formation energy 11 kcal/mol
Same arrangement of atoms: KEu3, V3Cd, Na3Zr, Pm3Y

---

## Crystal structures (±0.05 eV per atom)

NbCr3
Space group I4/mmm (No. 139), 8 atoms in the conventional cell
Cell: a = 3.515 Å, c = 8.926 Å
Nb ×2 at 0.0000 0.0000 0.0000; neighbours 12 Cr at 2.49–2.84 Å, 4 Nb at 3.51 Å
Cr ×2 at 0.0000 0.0000 0.5000; neighbours 4 Nb at 2.49 Å, 8 Cr at 2.84 Å
Cr ×4 at 0.0000 0.5000 0.2500; neighbours 8 Cr at 2.49–2.84 Å, 4 Nb at 2.84 Å
Volume 55.1 Å³ per formula unit, formation energy 1.25 eV per formula unit

Na6Cu9P8O32
Space group P-1 (No. 2), 55 atoms in the conventional cell
Cell: a = 8.751 Å, b = 8.861 Å, c = 9.263 Å, α = 113.08 °, β = 100.13 °, γ = 102.29 °
Na ×2 at 0.6451 0.9335 0.0626; neighbours 7 O at 2.27–2.88 Å
Na ×2 at 0.3303 0.3079 0.3446; neighbours 7 O at 2.22–2.95 Å
Na ×2 at 0.9967 0.7033 0.2596; neighbours 7 O at 2.29–2.86 Å
Cu ×2 at 0.8029 0.2719 0.0627; neighbours 5 O at 1.88–2.34 Å
Cu ×2 at 0.7107 0.8778 0.4271; neighbours 4 O at 1.92–2.02 Å
Cu ×2 at 0.3388 0.7002 0.4473; neighbours 5 O at 1.91–2.40 Å
Cu ×1 at 0.0000 0.0000 0.0000; neighbours 4 O at 1.92–1.99 Å
Cu ×1 at 0.0000 0.5000 0.5000; neighbours 4 O at 1.96–1.99 Å
Cu ×1 at 0.5000 0.5000 0.0000; neighbours 4 O at 1.95–1.97 Å
P ×2 at 0.0386 0.8775 0.6490; neighbours 4 O at 1.53–1.55 Å
P ×2 at 0.3941 0.9461 0.2895; neighbours 4 O at 1.52–1.57 Å
P ×2 at 0.6600 0.4256 0.2727; neighbours 4 O at 1.52–1.57 Å
P ×2 at 0.8345 0.6236 0.9097; neighbours 4 O at 1.53 Å
O ×2 at 0.8962 0.2628 0.4590; neighbours 1 P at 1.55 Å, 2 Cu at 1.96–2.40 Å, 1 Na at 2.48 Å
O ×2 at 0.8060 0.7962 0.9297; neighbours 1 P at 1.55 Å, 1 Cu at 1.99 Å, 2 Na at 2.27–2.31 Å
O ×2 at 0.8759 0.9435 0.3322; neighbours 1 P at 1.53 Å, 1 Cu at 1.92 Å, 2 Na at 2.49–2.88 Å
O ×2 at 0.4428 0.1321 0.4347; neighbours 1 P at 1.57 Å, 2 Cu at 1.96–2.02 Å, 1 Na at 2.34 Å
O ×2 at 0.1509 0.5259 0.7018; neighbours 1 P at 1.57 Å, 2 Cu at 1.99–2.11 Å, 1 Na at 2.35 Å
O ×2 at 0.3825 0.5766 0.5758; neighbours 1 P at 1.52 Å, 1 Cu at 1.95 Å, 2 Na at 2.36–2.38 Å
O ×2 at 0.9248 0.1212 0.1811; neighbours 1 P at 1.54 Å, 2 Cu at 1.92–2.34 Å, 1 Na at 2.42 Å
O ×2 at 0.8081 0.5140 0.7261; neighbours 1 P at 1.54 Å, 1 Cu at 1.92 Å, 2 Na at 2.39–2.86 Å
O ×2 at 0.9875 0.3359 0.9962; neighbours 1 P at 1.53 Å, 1 Cu at 1.88 Å, 1 Na at 2.29 Å
O ×2 at 0.7211 0.1702 0.6632; neighbours 1 P at 1.53 Å, 1 Cu at 1.91 Å, 1 Na at 2.33 Å
O ×2 at 0.6961 0.0528 0.8662; neighbours 1 P at 1.52 Å, 1 Cu at 1.95 Å, 2 Na at 2.49–2.95 Å
O ×2 at 0.3999 0.7553 0.8749; neighbours 1 P at 1.54 Å, 1 Cu at 1.96 Å, 2 Na at 2.28–2.72 Å
O ×2 at 0.4508 0.1020 0.7305; neighbours 1 P at 1.53 Å, 1 Cu at 1.94 Å, 1 Na at 2.32 Å
O ×2 at 0.4122 0.4490 0.7691; neighbours 1 P at 1.53 Å, 1 Cu at 1.97 Å
O ×2 at 0.8546 0.8286 0.5748; neighbours 1 P at 1.53 Å, 1 Cu at 1.94 Å, 1 Na at 2.22 Å
O ×2 at 0.2763 0.4630 0.0153; neighbours 1 P at 1.53 Å, 1 Cu at 1.95 Å, 1 Na at 2.79 Å
Volume 618.2 Å³ per formula unit, formation energy -112.29 eV per formula unit

Sb3O7
Space group P1 (No. 1), 20 atoms in the conventional cell
Cell: a = 7.160 Å, b = 7.287 Å, c = 7.287 Å, α = 60.41 °, β = 61.07 °, γ = 60.95 °
Sb ×1 at 0.4974 0.4587 0.5408; neighbours 4 O at 2.13–2.21 Å
Sb ×1 at 0.9964 0.4196 0.5818; neighbours 4 O at 1.83–2.00 Å
Sb ×1 at 0.4905 0.5166 0.9961; neighbours 6 O at 1.90–2.04 Å
Sb ×1 at 0.5104 0.0039 0.4835; neighbours 6 O at 1.91–2.05 Å
Sb ×1 at 0.0004 0.9830 0.0169; neighbours 6 O at 1.91–2.12 Å
Sb ×1 at 0.5001 0.9978 0.0030; neighbours 6 O at 1.92–2.08 Å
O ×1 at 0.1755 0.6756 0.0649; neighbours 2 Sb at 1.90 Å
O ×1 at 0.1783 0.0955 0.6727; neighbours 3 Sb at 2.00–2.12 Å
O ×1 at 0.8140 0.9516 0.9215; neighbours 2 Sb at 1.92 Å
O ×1 at 0.5537 0.1094 0.6637; neighbours 3 Sb at 2.01–2.13 Å
O ×1 at 0.5733 0.6837 0.0646; neighbours 2 Sb at 1.92–1.94 Å
O ×1 at 0.1371 0.5683 0.5897; neighbours 2 Sb at 1.84–2.19 Å
O ×1 at 0.8218 0.3266 0.9058; neighbours 3 Sb at 2.00–2.11 Å
O ×1 at 0.8257 0.9327 0.3242; neighbours 2 Sb at 1.91 Å
O ×1 at 0.1862 0.0786 0.0486; neighbours 2 Sb at 1.91 Å
O ×1 at 0.4257 0.9374 0.3168; neighbours 2 Sb at 1.91–1.94 Å
O ×1 at 0.4459 0.3369 0.8912; neighbours 3 Sb at 2.01–2.15 Å
O ×1 at 0.8610 0.4082 0.4306; neighbours 2 Sb at 1.83–2.21 Å
O ×1 at 0.4318 0.3233 0.3067; neighbours 2 Sb at 1.95–1.96 Å
O ×1 at 0.5749 0.6926 0.6769; neighbours 2 Sb at 1.95–1.97 Å
Volume 136.9 Å³ per formula unit, formation energy -14.27 eV per formula unit